# Crystal structures of FeW2O8 (computed, from a machine-learned potential, ±7 kJ/mol)

1) P-1, 128.9 Å³ per formula unit, relative energy 0.0 kJ/mol
   Fe: 6 O at 1.80–2.14 Å
   W: 6 O at 1.74–2.28 Å
   O: 0 to 1 Fe at 1.80–2.14 Å, 1 to 2 W at 1.74–2.28 Å

2) P2/c, 132.4 Å³ per formula unit, relative energy 32.1 kJ/mol
   Fe: 6 O at 1.98–2.05 Å
   W: 6 O at 1.76–2.19 Å
   O: 1 to 2 W at 1.76–2.19 Å, 0 to 1 Fe at 1.98–2.05 Å


# Crystal structures of Ga2WO6 (±7 meV/atom)

1) Pbcn, 91.0 Å³ per formula unit, energy above the lowest 0 meV/atom; a = 4.502 Å, b = 16.571 Å, c = 4.879 Å
   Ga: 6 O at 1.90–2.15 Å
   W: 6 O at 1.88–1.98 Å
   O: 1 W at 1.88–1.98 Å, 2 Ga at 1.90–2.15 Å
2) C2/c, 105.9 Å³ per formula unit, energy above the lowest 35 meV/atom; a = 13.993 Å, b = 12.358 Å, c = 4.929 Å, β = 96.5 °
   Ga: 4 to 6 O at 1.81–2.06 Å
   W: 6 O at 1.79–2.40 Å
   O: 0 to 3 Ga at 1.81–2.06 Å, 0 to 2 W at 1.79–2.40 Å
3) P2/c, 94.7 Å³ per formula unit, energy above the lowest 40 meV/atom; a = 7.084 Å, b = 4.711 Å, c = 11.369 Å, β = 93.2 °
   Ga: 4 to 6 O at 1.88–2.02 Å
   W: 6 O at 1.76–2.13 Å
   O: 1 to 2 Ga at 1.88–2.02 Å, 1 W at 1.76–2.13 Å